Relaxed crystal structure (computed, from a machine-learned potential, ±0.03 eV/atom)

Mn2InC10ClO10
Space group P-1 (No. 2), 48 atoms in the conventional cell
Cell: a = 8.510 Å, b = 9.528 Å, c = 10.275 Å, α = 115.73 °, β = 91.35 °, γ = 94.17 °
Mn ×2 at 0.7599 0.7565 0.5932; neighbours 5 C at 1.82–1.86 Å, 1 In at 2.66 Å
Mn ×2 at 0.2465 0.7191 0.0719; neighbours 5 C at 1.83–1.85 Å, 1 In at 2.67 Å
In ×2 at 0.1545 0.0053 0.1511; neighbours 2 Cl at 2.60 Å, 2 Mn at 2.66 Å
C ×2 at 0.5574 0.8177 0.6329; neighbours 1 O at 1.14 Å, 1 Mn at 1.86 Å
C ×2 at 0.3044 0.4016 0.5831; neighbours 1 O at 1.14 Å, 1 Mn at 1.82 Å
C ×2 at 0.9703 0.7148 0.5731; neighbours 1 O at 1.14 Å, 1 Mn at 1.86 Å
C ×2 at 0.5988 0.2127 0.0159; neighbours 1 O at 1.14 Å, 1 Mn at 1.85 Å
C ×2 at 0.1101 0.6722 0.9148; neighbours 1 O at 1.14 Å, 1 Mn at 1.83 Å
C ×2 at 0.3824 0.7850 0.2349; neighbours 1 O at 1.14 Å, 1 Mn at 1.85 Å
C ×2 at 0.7257 0.6285 0.6852; neighbours 1 O at 1.14 Å, 1 Mn at 1.85 Å
C ×2 at 0.9181 0.2929 0.8190; neighbours 1 O at 1.15 Å, 1 Mn at 1.84 Å
C ×2 at 0.7011 0.4827 0.0003; neighbours 1 O at 1.14 Å, 1 Mn at 1.83 Å
C ×2 at 0.2017 0.0955 0.4767; neighbours 1 O at 1.14 Å, 1 Mn at 1.85 Å
Cl ×2 at 0.8506 0.9566 0.0850; neighbours 2 In at 2.60 Å
O ×2 at 0.6534 0.4971 0.3077; neighbours 1 C at 1.14 Å
O ×2 at 0.3320 0.3912 0.9498; neighbours 1 C at 1.14 Å
O ×2 at 0.3010 0.4568 0.2656; neighbours 1 C at 1.14 Å
O ×2 at 0.0274 0.6388 0.8146; neighbours 1 C at 1.14 Å
O ×2 at 0.4321 0.8533 0.6537; neighbours 1 C at 1.14 Å
O ×2 at 0.0974 0.6844 0.5539; neighbours 1 C at 1.14 Å
O ×2 at 0.8202 0.9958 0.4801; neighbours 1 C at 1.14 Å
O ×2 at 0.4666 0.8223 0.3348; neighbours 1 C at 1.14 Å
O ×2 at 0.4975 0.8275 0.9289; neighbours 1 C at 1.14 Å
O ×2 at 0.0192 0.2979 0.7491; neighbours 1 C at 1.15 Å
Volume 373.6 Å³ per formula unit, formation energy -0.851 eV/atom


Relaxed crystal structures (±0.7 kcal/mol per atom)

### KLa5C2Cl10
Space group P2_1/c (No. 14), 72 atoms in the conventional cell
Cell: a = 8.510 Å, b = 14.952 Å, c = 17.014 Å, β = 119.68 °
K ×4 at 0.5147 0.4503 0.7629; neighbours 9 Cl at 3.05–3.53 Å
La ×4 at 0.8817 0.2442 0.2317; neighbours 2 C at 2.46–2.51 Å, 6 Cl at 2.88–3.06 Å
La ×4 at 0.8365 0.4683 0.5850; neighbours 1 C at 2.35 Å, 7 Cl at 2.84–3.40 Å
La ×4 at 0.5351 0.2659 0.4576; neighbours 2 C at 2.47–2.49 Å, 6 Cl at 2.84–3.07 Å
La ×4 at 0.1742 0.5559 0.9220; neighbours 1 C at 2.33 Å, 6 Cl at 2.88–3.12 Å
La ×4 at 0.0858 0.2594 0.5590; neighbours 2 C at 2.47 Å, 6 Cl at 2.87–3.06 Å
C ×4 at 0.8318 0.2883 0.0820; neighbours 1 C at 1.48 Å, 4 La at 2.33–2.49 Å
C ×4 at 0.8356 0.1890 0.0822; neighbours 1 C at 1.48 Å, 4 La at 2.35–2.51 Å
Cl ×4 at 0.8876 0.4451 0.7680; neighbours 3 La at 2.89–3.04 Å, 1 K at 3.13 Å
Cl ×4 at 0.4596 0.0797 0.4298; neighbours 3 La at 2.84–3.11 Å, 1 K at 3.13 Å
Cl ×4 at 0.2414 0.7243 0.1281; neighbours 3 La at 2.98–3.06 Å, 1 K at 3.28 Å
Cl ×4 at 0.7390 0.7373 0.2432; neighbours 3 La at 2.93–3.07 Å, 1 K at 3.51 Å
Cl ×4 at 0.4898 0.0476 0.9105; neighbours 3 La at 2.87–3.06 Å, 1 K at 3.27 Å
Cl ×4 at 0.1678 0.4312 0.0673; neighbours 3 La at 2.92–3.12 Å, 1 K at 3.33 Å
Cl ×4 at 0.1649 0.4471 0.5814; neighbours 3 La at 2.84–3.10 Å, 1 K at 3.05 Å
Cl ×4 at 0.8022 0.4296 0.2405; neighbours 3 La at 2.88–3.40 Å, 1 K at 3.22 Å
Cl ×4 at 0.8420 0.8154 0.0882; neighbours 4 La at 2.98–3.23 Å
Cl ×4 at 0.4876 0.2298 0.1230; neighbours 3 La at 2.93–3.04 Å, 1 K at 3.53 Å
Volume 470.2 Å³ per formula unit, formation energy -937 kcal/mol

### KMo2C4ClO8
Space group C2/m (No. 12), 64 atoms in the conventional cell
Cell: a = 16.663 Å, b = 5.964 Å, c = 12.159 Å, β = 126.97 °
K ×4 at 0.7479 0.5000 0.1510; neighbours 6 O at 2.84–3.01 Å, 3 Cl at 3.05–3.16 Å
Mo ×4 at 0.5782 0.0000 0.0541; neighbours 1 Mo at 2.10 Å, 4 O at 2.11 Å, 1 Cl at 2.78 Å
Mo ×4 at 0.9445 0.0000 0.3922; neighbours 4 O at 2.11–2.13 Å, 1 Mo at 2.11 Å, 1 Cl at 2.78 Å
C ×8 at 0.4804 0.6268 0.8632; neighbours 2 O at 1.26 Å, 1 C at 1.51 Å
C ×8 at 0.5781 0.8711 0.4755; neighbours 2 O at 1.26 Å, 1 C at 1.54 Å
Cl ×4 at 0.7702 0.0000 0.1234; neighbours 2 Mo at 2.78 Å, 3 K at 3.05–3.16 Å
O ×8 at 0.5653 0.7210 0.9354; neighbours 1 C at 1.26 Å, 1 Mo at 2.13 Å, 1 K at 2.88 Å
O ×8 at 0.6004 0.7267 0.1804; neighbours 1 C at 1.26 Å, 1 Mo at 2.11 Å, 1 K at 3.01 Å
O ×8 at 0.5115 0.7722 0.3646; neighbours 1 C at 1.26 Å, 1 Mo at 2.11 Å
O ×8 at 0.8708 0.2767 0.4081; neighbours 1 C at 1.26 Å, 1 Mo at 2.13 Å, 1 K at 2.84 Å
Volume 241.3 Å³ per formula unit, formation energy -486 kcal/mol

### K2PtC4N4Cl2
Space group P2_1/c (No. 14), 26 atoms in the conventional cell
Cell: a = 7.090 Å, b = 8.812 Å, c = 8.390 Å, β = 106.05 °
K ×4 at 0.9771 0.7702 0.8724; neighbours 6 N at 2.80–3.12 Å, 2 Cl at 3.28 Å
Pt ×2 at 0.5000 0.0000 0.5000; neighbours 4 C at 2.00 Å, 2 Cl at 2.34 Å
C ×4 at 0.2925 0.9598 0.6156; neighbours 1 N at 1.16 Å, 1 Pt at 2.00 Å
C ×4 at 0.3063 0.9473 0.2838; neighbours 1 N at 1.16 Å, 1 Pt at 2.00 Å
N ×4 at 0.1644 0.9391 0.6744; neighbours 1 C at 1.16 Å, 3 K at 2.82–3.12 Å
N ×4 at 0.1854 0.9199 0.1624; neighbours 1 C at 1.16 Å, 3 K at 2.80–3.09 Å
Cl ×4 at 0.3932 0.2520 0.4636; neighbours 1 Pt at 2.34 Å, 2 K at 3.28 Å
Volume 251.9 Å³ per formula unit, formation energy -93 kcal/mol

### K2PtC2Cl2O5
Space group P-1 (No. 2), 24 atoms in the conventional cell
Cell: a = 7.105 Å, b = 7.407 Å, c = 9.693 Å, α = 91.65 °, β = 103.86 °, γ = 117.11 °
K ×2 at 0.4890 0.2447 0.4996; neighbours 4 O at 2.73–2.83 Å, 4 Cl at 3.10–3.30 Å
K ×2 at 0.3234 0.6831 0.0434; neighbours 4 O at 2.69–2.80 Å, 3 Cl at 3.22–3.47 Å
Pt ×2 at 0.9689 0.7277 0.4386; neighbours 2 O at 2.01–2.03 Å, 2 Cl at 2.27–2.30 Å
C ×2 at 0.9782 0.6885 0.7251; neighbours 2 O at 1.22–1.30 Å, 1 C at 1.55 Å
C ×2 at 0.2146 0.8500 0.7268; neighbours 2 O at 1.22–1.30 Å, 1 C at 1.55 Å
Cl ×2 at 0.6412 0.5390 0.2631; neighbours 1 Pt at 2.30 Å, 4 K at 3.24–3.47 Å
Cl ×2 at 0.1632 0.8520 0.2770; neighbours 1 Pt at 2.27 Å, 3 K at 3.10–3.23 Å
O ×2 at 0.8298 0.6322 0.6013; neighbours 1 C at 1.30 Å, 1 Pt at 2.03 Å, 2 K at 2.73–2.79 Å
O ×2 at 0.2456 0.8869 0.6018; neighbours 1 C at 1.30 Å, 1 Pt at 2.01 Å, 2 K at 2.79–2.83 Å
O ×2 at 0.9433 0.6249 0.8357; neighbours 1 C at 1.22 Å, 2 K at 2.73–2.80 Å
O ×2 at 0.3571 0.9331 0.8408; neighbours 1 C at 1.22 Å, 2 K at 2.69–2.72 Å
O ×2 at 0.0948 0.0478 0.9998; neighbours 1 O at 1.20 Å
Volume 217.6 Å³ per formula unit, formation energy -364 kcal/mol